Polymorphs of OsN2 (computed, ±7 meV/atom)

1) Amm2, 28.5 Å³ per formula unit, relative energy 577 meV/atom; a = 3.780 Å, b = 3.181 Å, c = 4.740 Å
   Os (0.000, 0.000, 0.035): 6 N at 2.08–2.21 Å
   N (0.674, 0.000, 0.649): 1 N at 1.31 Å, 3 Os at 2.08–2.21 Å
2) P6/mmm, 33.2 Å³ per formula unit, relative energy 0 meV/atom; a = 2.782 Å, c = 4.953 Å
   Os (0.000, 0.000, 0.000): 2 N at 1.91 Å
   N (0.000, 0.000, 0.385): 1 N at 1.14 Å, 1 Os at 1.91 Å
3) P2_1/c, 27.3 Å³ per formula unit, relative energy 127 meV/atom; a = 4.879 Å, b = 4.870 Å, c = 4.923 Å, β = 111.0 °
   Os (0.774, 0.497, 0.284): 6 N at 2.03–2.14 Å, 1 Os at 2.45 Å
   N (0.192, 0.399, 0.305): 1 N at 1.44 Å, 3 Os at 2.03–2.06 Å
   N (0.673, 0.090, 0.333): 1 N at 1.44 Å, 3 Os at 2.08–2.14 Å

---

Polymorphs of LiOsN2

a) Pna2_1, 48.3 Å³ per formula unit, energy above the lowest 21 meV/atom; a = 5.605 Å, b = 6.415 Å, c = 5.372 Å
   Li (0.079, 0.376, 0.006): 4 N at 2.07–2.12 Å
   Os (0.074, 0.875, 0.007): 4 N at 1.88–1.90 Å
   N (0.107, 0.360, 0.399): 2 Os at 1.89–1.90 Å, 2 Li at 2.07–2.12 Å
   N (0.071, 0.892, 0.357): 2 Os at 1.88 Å, 2 Li at 2.08–2.12 Å
b) I-42d, 47.9 Å³ per formula unit, energy above the lowest 0 meV/atom; a = 4.583 Å, c = 9.113 Å
   Li (0.000, 0.500, 0.750): 4 N at 2.09 Å
   Os (0.500, 0.000, 0.750): 4 N at 1.89 Å
   N (0.712, 0.250, 0.625): 2 Os at 1.89 Å, 2 Li at 2.09 Å
c) Pbca, 54.8 Å³ per formula unit, energy above the lowest 112 meV/atom; a = 5.529 Å, b = 11.321 Å, c = 14.013 Å
   Li (0.101, 0.029, 0.189): 4 N at 2.02–2.18 Å
   Li (0.407, 0.336, 0.024): 3 N at 1.91–2.07 Å
   Os (0.118, 0.946, 0.434): 4 N at 1.87–1.99 Å, 2 Os at 2.56–2.58 Å
   Os (0.287, 0.283, 0.313): 4 N at 1.78–1.94 Å, 1 Os at 2.56 Å
   N (0.251, 0.453, 0.306): 2 Os at 1.93 Å, 2 Li at 2.02–2.13 Å
   N (0.262, 0.287, 0.450): 2 Li at 1.91–2.07 Å, 2 Os at 1.92 Å
   N (0.211, 0.481, 0.058): 2 Os at 1.87–1.99 Å, 2 Li at 2.02–2.18 Å
   N (0.055, 0.212, 0.226): 2 Os at 1.78–1.94 Å, 1 Li at 2.14 Å